## Relaxed crystal structures (calculated, ±0.05 eV/atom)

### Rb2LiScCl6
Space group Fm-3m (No. 225), 40 atoms in the conventional cell
Cell: a = 9.982 Å
Rb ×8 at 0.7500 0.7500 0.7500; neighbours 12 Cl at 3.53 Å
Li ×4 at 0.5000 0.5000 0.5000; neighbours 6 Cl at 2.52 Å
Sc ×4 at 0.5000 0.5000 0.0000; neighbours 6 Cl at 2.47 Å
Cl ×24 at 0.2472 0.5000 0.5000; neighbours 1 Sc at 2.47 Å, 1 Li at 2.52 Å, 4 Rb at 3.53 Å
Volume 248.7 Å³ per formula unit, formation energy -2.391 eV/atom

---

### KTi3Si2P6O25
Space group C2 (No. 5), 148 atoms in the conventional cell
Cell: a = 8.248 Å, b = 14.263 Å, c = 17.059 Å, β = 90.00 °
K ×2 at 0.5000 0.1819 0.0000; neighbours 8 O at 3.04–3.40 Å
K ×2 at 0.5000 0.8228 0.5000; neighbours 6 O at 2.98–3.20 Å
Ti ×4 at 0.4989 0.1675 0.7742; neighbours 6 O at 1.93–1.95 Å
Ti ×4 at 0.4977 0.8335 0.7258; neighbours 6 O at 1.97–2.07 Å
Ti ×2 at 0.5000 0.8342 0.0000; neighbours 6 O at 1.91–1.93 Å
Ti ×2 at 0.5000 0.1653 0.5000; neighbours 6 O at 1.90–1.92 Å
Si ×4 at 0.0013 0.9997 0.8469; neighbours 4 O at 1.58–1.61 Å
Si ×4 at 0.0003 0.9998 0.6618; neighbours 4 O at 1.58–1.61 Å
P ×4 at 0.3547 0.9754 0.8599; neighbours 4 O at 1.50–1.58 Å
P ×4 at 0.3579 0.6903 0.8598; neighbours 4 O at 1.51–1.57 Å
P ×4 at 0.7851 0.8353 0.8615; neighbours 4 O at 1.49–1.58 Å
P ×4 at 0.6419 0.0258 0.6422; neighbours 4 O at 1.50–1.57 Å
P ×4 at 0.6413 0.3080 0.6402; neighbours 4 O at 1.50–1.57 Å
P ×4 at 0.2175 0.1671 0.6389; neighbours 4 O at 1.49–1.57 Å
O ×4 at 0.3613 0.2404 0.8422; neighbours 1 P at 1.53 Å, 1 Ti at 1.93 Å, 1 K at 3.04 Å
O ×4 at 0.4574 0.0611 0.8408; neighbours 1 P at 1.52 Å, 1 Ti at 1.93 Å, 1 K at 3.24 Å
O ×4 at 0.6770 0.1991 0.8442; neighbours 1 P at 1.52 Å, 1 Ti at 1.95 Å, 1 K at 3.04 Å
O ×4 at 0.6503 0.7630 0.6522; neighbours 1 P at 1.49 Å, 1 Ti at 2.04 Å, 1 K at 3.00 Å
O ×4 at 0.5338 0.9432 0.6578; neighbours 1 P at 1.50 Å, 1 Ti at 1.97 Å, 1 K at 3.20 Å
O ×4 at 0.3203 0.7944 0.6498; neighbours 1 P at 1.50 Å, 1 Ti at 2.03 Å, 1 K at 2.98 Å
O ×4 at 0.5361 0.7190 0.2081; neighbours 1 P at 1.51 Å, 1 Ti at 2.00 Å
O ×4 at 0.6632 0.9068 0.2062; neighbours 1 P at 1.50 Å, 1 Ti at 2.05 Å
O ×4 at 0.3129 0.8768 0.2033; neighbours 1 P at 1.49 Å, 1 Ti at 2.07 Å
O ×4 at 0.4601 0.2774 0.2895; neighbours 1 P at 1.53 Å, 1 Ti at 1.94 Å
O ×4 at 0.3505 0.0959 0.2904; neighbours 1 P at 1.52 Å, 1 Ti at 1.95 Å
O ×4 at 0.6777 0.1306 0.2935; neighbours 1 P at 1.53 Å, 1 Ti at 1.93 Å
O ×4 at 0.4174 0.9329 0.9355; neighbours 1 P at 1.52 Å, 1 Ti at 1.91 Å
O ×4 at 0.3971 0.7410 0.9353; neighbours 1 P at 1.51 Å, 1 Ti at 1.92 Å
O ×4 at 0.6963 0.8254 0.9389; neighbours 1 P at 1.52 Å, 1 Ti at 1.93 Å, 1 K at 3.40 Å
O ×4 at 0.5949 0.0709 0.5654; neighbours 1 P at 1.51 Å, 1 Ti at 1.92 Å
O ×4 at 0.5850 0.2619 0.5651; neighbours 1 P at 1.51 Å, 1 Ti at 1.90 Å
O ×4 at 0.3044 0.1624 0.5609; neighbours 1 P at 1.51 Å, 1 Ti at 1.92 Å
O ×4 at 0.0021 0.9986 0.7544; neighbours 2 Si at 1.58 Å
O ×4 at 0.4325 0.4021 0.8812; neighbours 1 P at 1.58 Å, 1 Si at 1.61 Å
O ×4 at 0.1815 0.0151 0.8815; neighbours 1 P at 1.58 Å, 1 Si at 1.61 Å
O ×4 at 0.8881 0.0837 0.8788; neighbours 1 P at 1.57 Å, 1 Si at 1.61 Å
O ×4 at 0.5707 0.5974 0.6294; neighbours 1 P at 1.57 Å, 1 Si at 1.61 Å
O ×4 at 0.8183 0.9875 0.6290; neighbours 1 P at 1.57 Å, 1 Si at 1.61 Å
O ×4 at 0.1092 0.9157 0.6273; neighbours 1 P at 1.57 Å, 1 Si at 1.61 Å
Volume 501.7 Å³ per formula unit, formation energy -2.828 eV/atom

---

### Mg14NiTiO16
Space group P4/mmm (No. 123), 32 atoms in the conventional cell
Cell: a = 8.407 Å, c = 4.198 Å
Mg ×2 at 0.0000 0.5000 0.0000; neighbours 6 O at 2.05–2.10 Å
Mg ×4 at 0.0000 0.2479 0.5000; neighbours 6 O at 2.08–2.12 Å
Mg ×4 at 0.5000 0.2459 0.5000; neighbours 6 O at 2.07–2.14 Å
Mg ×4 at 0.2476 0.2476 0.0000; neighbours 6 O at 2.08–2.12 Å
Ti ×1 at 0.5000 0.5000 0.0000; neighbours 6 O at 2.10–2.15 Å
Ni ×1 at 0.0000 0.0000 0.0000; neighbours 6 O at 2.10 Å
O ×4 at 0.2513 0.0000 0.0000; neighbours 5 Mg at 2.08–2.10 Å, 1 Ni at 2.11 Å
O ×4 at 0.2444 0.5000 0.0000; neighbours 5 Mg at 2.05–2.12 Å, 1 Ti at 2.15 Å
O ×4 at 0.2501 0.2501 0.5000; neighbours 6 Mg at 2.10 Å
O ×1 at 0.0000 0.0000 0.5000; neighbours 4 Mg at 2.08 Å, 2 Ni at 2.10 Å
O ×2 at 0.0000 0.5000 0.5000; neighbours 6 Mg at 2.07–2.12 Å
O ×1 at 0.5000 0.5000 0.5000; neighbours 2 Ti at 2.10 Å, 4 Mg at 2.14 Å
Volume 296.7 Å³ per formula unit, formation energy -2.949 eV/atom

---

### Na6ZnZr7P12O48
Space group P1 (No. 1), 222 atoms in the conventional cell
Cell: a = 8.853 Å, b = 15.285 Å, c = 22.559 Å, α = 89.84 °, β = 89.95 °, γ = 89.93 °
Na: neighbours 5 to 7 O at 2.24–3.02 Å
Zr: neighbours 6 O at 2.00–2.13 Å
Zn: neighbours 5 O at 1.97–2.25 Å
P: neighbours 4 O at 1.50–1.56 Å
O: neighbours 1 P at 1.50–1.56 Å, 0 to 1 Zr at 2.00–2.13 Å, 0 to 3 Na at 2.24–3.02 Å, 0 to 1 Zn at 1.97–2.25 Å
Volume 1017.5 Å³ per formula unit, formation energy -2.949 eV/atom

---

### Cs2KSmCl6
Space group Fm-3m (No. 225), 40 atoms in the conventional cell
Cell: a = 11.163 Å
Cs ×8 at 0.2500 0.7500 0.7500; neighbours 12 Cl at 3.95 Å
K ×4 at 0.5000 0.0000 0.5000; neighbours 6 Cl at 2.92 Å
Sm ×4 at 0.5000 0.0000 0.0000; neighbours 6 Cl at 2.66 Å
Cl ×24 at 0.2384 0.0000 0.5000; neighbours 1 Sm at 2.66 Å, 1 K at 2.92 Å, 4 Cs at 3.95 Å
Volume 347.8 Å³ per formula unit, formation energy -2.469 eV/atom

---

### Os6C17S2O17
Space group P2_12_12_1 (No. 19), 168 atoms in the conventional cell
Cell: a = 11.205 Å, b = 14.295 Å, c = 17.132 Å
Os ×4 at 0.0294 0.0134 0.9253; neighbours 3 C at 1.90–1.94 Å, 2 S at 2.49–2.51 Å
Os ×4 at 0.7539 0.5903 0.0983; neighbours 2 C at 1.87 Å, 2 S at 2.41 Å
Os ×4 at 0.6257 0.2986 0.1075; neighbours 3 C at 1.88–1.93 Å, 1 S at 2.43 Å
Os ×4 at 0.5463 0.4385 0.6880; neighbours 4 C at 1.91–1.97 Å
Os ×4 at 0.2750 0.0740 0.8003; neighbours 2 C at 1.86 Å, 2 S at 2.50–2.52 Å
Os ×4 at 0.9781 0.6015 0.7319; neighbours 3 C at 1.89–1.93 Å, 1 S at 2.43 Å
C ×4 at 0.1297 0.1229 0.2249; neighbours 1 O at 1.13 Å, 1 Os at 1.97 Å
C ×4 at 0.4371 0.4964 0.7590; neighbours 1 O at 1.14 Å, 1 Os at 1.91 Å
C ×4 at 0.3481 0.8788 0.9879; neighbours 1 O at 1.15 Å, 1 Os at 1.87 Å
C ×4 at 0.6360 0.8584 0.2864; neighbours 1 O at 1.14 Å, 1 Os at 1.89 Å
C ×4 at 0.8976 0.3383 0.1925; neighbours 1 O at 1.15 Å, 1 Os at 1.86 Å
C ×4 at 0.1291 0.4829 0.6054; neighbours 1 O at 1.14 Å, 1 Os at 1.90 Å
C ×4 at 0.0355 0.8970 0.9835; neighbours 1 O at 1.14 Å, 1 Os at 1.94 Å
C ×4 at 0.0347 0.5322 0.8211; neighbours 1 O at 1.14 Å, 1 Os at 1.93 Å
C ×4 at 0.4444 0.7911 0.2080; neighbours 1 O at 1.15 Å, 1 Os at 1.89 Å
C ×4 at 0.9843 0.2741 0.8934; neighbours 1 O at 1.14 Å, 1 Os at 1.89 Å
C ×4 at 0.5103 0.0097 0.9025; neighbours 1 O at 1.14 Å, 1 Os at 1.96 Å
C ×4 at 0.5263 0.9171 0.5128; neighbours 1 O at 1.14 Å, 1 Os at 1.90 Å
C ×4 at 0.7370 0.7183 0.1171; neighbours 1 O at 1.15 Å, 1 Os at 1.87 Å
C ×4 at 0.0559 0.6657 0.1643; neighbours 1 O at 1.14 Å, 1 Os at 1.92 Å
C ×4 at 0.2060 0.9286 0.1920; neighbours 1 O at 1.15 Å, 1 Os at 1.87 Å
C ×4 at 0.1808 0.2617 0.9866; neighbours 1 O at 1.14 Å, 1 Os at 1.93 Å
C ×4 at 0.7018 0.2069 0.1686; neighbours 1 O at 1.15 Å, 1 Os at 1.88 Å
S ×4 at 0.2370 0.0699 0.9450; neighbours 4 Os at 2.41–2.52 Å
S ×4 at 0.1147 0.9523 0.8000; neighbours 4 Os at 2.42–2.51 Å
O ×4 at 0.1233 0.4664 0.3029; neighbours 1 C at 1.14 Å
O ×4 at 0.0688 0.4915 0.8738; neighbours 1 C at 1.14 Å
O ×4 at 0.5915 0.3606 0.4599; neighbours 1 C at 1.15 Å
O ×4 at 0.7675 0.1638 0.7979; neighbours 1 C at 1.14 Å
O ×4 at 0.2164 0.3007 0.0398; neighbours 1 C at 1.14 Å
O ×4 at 0.8817 0.2262 0.3507; neighbours 1 C at 1.14 Å
O ×4 at 0.9383 0.1222 0.0663; neighbours 1 C at 1.14 Å
O ×4 at 0.5418 0.0511 0.9552; neighbours 1 C at 1.14 Å
O ×4 at 0.7223 0.7975 0.1260; neighbours 1 C at 1.15 Å
O ×4 at 0.0249 0.7854 0.3123; neighbours 1 C at 1.15 Å
O ×4 at 0.0747 0.2742 0.6712; neighbours 1 C at 1.15 Å
O ×4 at 0.6763 0.3460 0.8278; neighbours 1 C at 1.13 Å
O ×4 at 0.9830 0.3320 0.4797; neighbours 1 C at 1.14 Å
O ×4 at 0.9014 0.3207 0.8954; neighbours 1 C at 1.14 Å
O ×4 at 0.2755 0.5372 0.1220; neighbours 1 C at 1.14 Å
O ×4 at 0.6917 0.5665 0.8745; neighbours 1 C at 1.15 Å
O ×4 at 0.2454 0.3507 0.7946; neighbours 1 C at 1.15 Å
Volume 686.0 Å³ per formula unit, formation energy -0.658 eV/atom

---

### C4H12IN
Space group P4/nmm (No. 129), 36 atoms in the conventional cell, origin choice 2
Cell: a = 7.785 Å, c = 5.669 Å
H ×8 at 0.9813 0.7500 0.4593; neighbours 1 C at 1.09 Å
H ×16 at 0.0979 0.8648 0.2375; neighbours 1 C at 1.09 Å
C ×8 at 0.0946 0.7500 0.3468; neighbours 3 H at 1.09 Å, 1 N at 1.49 Å
I ×2 at 0.7500 0.7500 0.8890
N ×2 at 0.7500 0.2500 0.5000; neighbours 4 C at 1.49 Å
Volume 171.8 Å³ per formula unit, formation energy -0.211 eV/atom

---

### Zn3Co2O7
Space group Cmc2_1 (No. 36), 48 atoms in the conventional cell
Cell: a = 17.865 Å, b = 4.983 Å, c = 5.000 Å
Zn ×4 at 0.0000 0.2539 0.7081; neighbours 4 O at 1.98–2.02 Å
Zn ×8 at 0.6980 0.7334 0.8028; neighbours 4 O at 1.97–2.00 Å
Co ×8 at 0.8992 0.7505 0.7514; neighbours 6 O at 1.85–1.92 Å
O ×8 at 0.7011 0.3534 0.6926; neighbours 1 Co at 1.89 Å, 3 Zn at 1.97–2.00 Å
O ×8 at 0.6287 0.0693 0.0606; neighbours 2 Co at 1.86–1.92 Å, 1 Zn at 1.99 Å
O ×8 at 0.5762 0.5712 0.9385; neighbours 2 Co at 1.85–1.90 Å, 1 Zn at 2.00 Å
O ×4 at 0.5000 0.1349 0.8201; neighbours 2 Co at 1.92 Å, 2 Zn at 1.98–2.02 Å
Volume 111.3 Å³ per formula unit, formation energy -1.293 eV/atom